# Lowest-energy products of mixtures of solids, 0 K (calculated)

SbF5 + Pd: no products of lower energy found
3 La2Te3 + Sb2Te3 = 2 Sb + 6 LaTe2   -84 ± 70 kJ/mol
11 Pm2S3 + 9 Co2S3 = 2 Co9S8 + 22 PmS2   -251 ± 90 kJ/mol
LuCl3 + RuCl3: no products of lower energy found
ZrCl4 + TbCl3: no products of lower energy found
Er2S3 + PbS = PbEr2S4   -8 ± 15 kJ/mol